Relaxed crystal structure (calculated, ±0.03 eV/atom)

### Sr7CaCoFe7O24
Space group R3m (No. 160), 120 atoms in the conventional cell
Cell: a = 10.765 Å, c = 13.188 Å
Sr ×9 at 0.8338 0.6676 0.4169; neighbours 12 O at 2.68–2.70 Å
Sr ×9 at 0.6677 0.8338 0.5831; neighbours 12 O at 2.68–2.72 Å
Sr ×3 at 0.0000 0.0000 0.7493; neighbours 12 O at 2.69–2.71 Å
Ca ×3 at 0.0000 0.0000 0.2516; neighbours 12 O at 2.65–2.69 Å
Fe ×9 at 0.3323 0.1662 0.1669; neighbours 6 O at 1.89 Å
Fe ×9 at 0.1662 0.3324 0.3332; neighbours 6 O at 1.88–1.91 Å
Fe ×3 at 0.0000 0.0000 0.0008; neighbours 6 O at 1.90 Å
Co ×3 at 0.0000 0.0000 0.4994; neighbours 6 O at 1.91 Å
O ×9 at 0.1654 0.0827 0.0849; neighbours 2 Fe at 1.90 Å, 1 Ca at 2.69 Å, 3 Sr at 2.70–2.72 Å
O ×18 at 0.9995 0.2475 0.2498; neighbours 2 Fe at 1.89 Å, 1 Ca at 2.67 Å, 3 Sr at 2.69–2.72 Å
O ×9 at 0.8339 0.9170 0.4143; neighbours 1 Fe at 1.88 Å, 1 Co at 1.91 Å, 1 Ca at 2.65 Å, 3 Sr at 2.68–2.71 Å
O ×9 at 0.4994 0.2497 0.2504; neighbours 2 Fe at 1.91 Å, 4 Sr at 2.69 Å
O ×18 at 0.3338 0.4162 0.4170; neighbours 2 Fe at 1.90 Å, 4 Sr at 2.68 Å
O ×9 at 0.1684 0.0842 0.5836; neighbours 1 Fe at 1.89 Å, 1 Co at 1.92 Å, 4 Sr at 2.68 Å
Volume 441.2 Å³ per formula unit, formation energy -2.203 eV/atom